RhJTe (P2_13), J = As, Sb and Bi (calculated, from a machine-learned potential, ±0.03 eV per atom)

compound  a (Å)  volume per formula unit (Å³)  energy of formation (eV per formula unit)
RhAsTe    6.141  57.9                          -1.76
RhSbTe    6.377  64.8                          -1.80
RhBiTe    6.491  68.4                          -1.30

---

Crystal structure

Rh4Te3N2
Space group P2_1/c (No. 14), 36 atoms in the conventional cell
Cell: a = 9.830 Å, b = 9.627 Å, c = 6.583 Å, β = 91.16 °
Te ×4 at 0.2676 0.8370 0.8894
Te ×4 at 0.9599 0.6674 0.5956
Te ×4 at 0.6113 0.7956 0.0075
Rh ×4 at 0.2595 0.0869 0.6759
Rh ×4 at 0.2110 0.5892 0.7706
Rh ×4 at 0.0250 0.9188 0.7127
Rh ×4 at 0.4829 0.5916 0.1883
N ×4 at 0.8770 0.9919 0.5177
N ×4 at 0.6276 0.4828 0.0446
Volume 155.7 Å³ per formula unit, formation energy 1.68 eV per formula unit

---

RhTe6R3 (R-3c), R = Cl, Br and I

{"compound": "RhTe6Cl3", "a (Å)": "14.204", "c (Å)": "9.609", "R–Te distance (Å)": "2.79", "energy of formation (eV per formula unit)": "−4.29"}
{"compound": "RhTe6Br3", "a (Å)": "14.549", "c (Å)": "9.719", "R–Te distance (Å)": "2.90", "energy of formation (eV per formula unit)": "−3.24"}
{"compound": "RhTe6I3", "a (Å)": "15.166", "c (Å)": "9.925", "R–Te distance (Å)": "3.07", "energy of formation (eV per formula unit)": "−2.16"}

---

Crystal structure (±0.05 eV per atom)

### Ti2CoRh
Space group Fm-3m (No. 225), 16 atoms in the conventional cell
Cell: a = 6.085 Å
Ti ×8 at 0.7500 0.2500 0.7500
Co ×4 at 0.0000 0.0000 0.5000
Rh ×4 at 0.5000 0.0000 0.5000
Volume 56.3 Å³ per formula unit, formation energy -2.20 eV per formula unit
Same arrangement of atoms: ScW2Hg, SrYbEu2, Ta2MoRe, ZrIr2Zn